# Isostructural LNiAl2, L = Ce, Pr, Nd, Sm, Gd, Tb, Dy, Ho, Er, Tm, Yb and Lu, Cmcm (No. 63) (computed, machine-learned potential, ±1.2 kcal/mol per atom)

| compound | a (Å) | b (Å) | c (Å) | volume per formula unit (Å³) | L–Ni distance (Å) | formation energy from the elements (kcal/mol) |
| --- | --- | --- | --- | --- | --- | --- |
| CeNiAl2 | 4.069 | 10.669 | 6.859 | 74.4 | 2.90 | -57 |
| PrNiAl2 | 4.068 | 10.717 | 6.918 | 75.4 | 2.93 | -57 |
| NdNiAl2 | 4.060 | 10.611 | 6.917 | 74.5 | 2.91 | -57 |
| SmNiAl2 | 4.056 | 10.404 | 6.905 | 72.8 | 2.86 | -58 |
| GdNiAl2 | 4.052 | 10.276 | 6.884 | 71.7 | 2.84 | -59 |
| TbNiAl2 | 4.050 | 10.157 | 6.863 | 70.6 | 2.81 | -60 |
| DyNiAl2 | 4.052 | 10.073 | 6.851 | 69.9 | 2.79 | -61 |
| HoNiAl2 | 4.049 | 10.007 | 6.840 | 69.3 | 2.78 | -62 |
| ErNiAl2 | 4.045 | 9.947 | 6.830 | 68.7 | 2.77 | -62 |
| TmNiAl2 | 4.037 | 9.909 | 6.828 | 68.3 | 2.76 | -62 |
| YbNiAl2 | 4.031 | 10.000 | 6.929 | 69.8 | 2.76 | -48 |
| LuNiAl2 | 4.021 | 9.842 | 6.805 | 67.3 | 2.74 | -61 |